# Relaxed crystal structures (calculated, machine-learned potential, ±0.7 kcal/mol per atom)

### ZrNBr
Space group R-3m (No. 166), 18 atoms in the conventional cell
Cell: a = 3.628 Å, c = 29.126 Å
Zr ×6 at 0.3333 0.6667 0.7888; neighbours 4 N at 2.14–2.16 Å, 3 Br at 2.87 Å
Br ×6 at 0.6667 0.3333 0.7216; neighbours 3 Zr at 2.87 Å
N ×6 at 0.3333 0.6667 0.8629; neighbours 4 Zr at 2.14–2.16 Å
Volume 55.3 Å³ per formula unit, formation energy -126 kcal/mol

---

### Rb2NaNdBr6
Space group Fm-3m (No. 225), 40 atoms in the conventional cell
Cell: a = 11.278 Å
Rb ×8 at 0.7500 0.7500 0.7500; neighbours 12 Br at 3.99 Å
Na ×4 at 0.5000 0.0000 0.0000; neighbours 6 Br at 2.81 Å
Nd ×4 at 0.5000 0.0000 0.5000; neighbours 6 Br at 2.83 Å
Br ×24 at 0.2506 0.0000 0.0000; neighbours 1 Na at 2.81 Å, 1 Nd at 2.83 Å, 4 Rb at 3.99 Å
Volume 358.6 Å³ per formula unit, formation energy -468 kcal/mol

---

### NaBrO3
Space group P1 (No. 1), 20 atoms in the conventional cell
Cell: a = 7.627 Å, b = 7.728 Å, c = 8.051 Å, α = 84.69 °, β = 88.39 °, γ = 64.26 °
Na ×1 at 0.2457 0.4496 0.0310; neighbours 3 O at 2.30–2.63 Å, 2 Br at 2.76 Å
Na ×1 at 0.4818 0.5123 0.5094; neighbours 5 O at 2.29–2.84 Å, 1 Br at 2.78 Å
Na ×1 at 0.2451 0.0604 0.5440; neighbours 2 O at 2.33–2.58 Å, 2 Br at 2.74–2.78 Å
Na ×1 at 0.8807 0.0886 0.9215; neighbours 4 O at 2.28–2.77 Å, 1 Br at 2.89 Å
Br ×1 at 0.2242 0.1557 0.8711; neighbours 3 Na at 2.78–2.89 Å
Br ×1 at 0.2280 0.3910 0.3737; neighbours 3 Na at 2.74–2.78 Å
Br ×1 at 0.1136 0.7614 0.7067; neighbours 1 O at 1.82 Å
Br ×1 at 0.2649 0.8361 0.1598; neighbours 1 O at 1.73 Å
O ×1 at 0.7905 0.0881 0.3282; neighbours 1 O at 1.21 Å
O ×1 at 0.7443 0.7801 0.1784; neighbours 1 O at 1.21 Å
O ×1 at 0.0852 0.7685 0.9313; neighbours 1 Br at 1.82 Å, 2 Na at 2.28–2.30 Å
O ×1 at 0.5933 0.3335 0.0089; neighbours 1 O at 1.34 Å, 2 Na at 2.33–2.41 Å
O ×1 at 0.8086 0.2187 0.3846; neighbours 1 O at 1.21 Å, 1 Na at 2.78 Å
O ×1 at 0.6142 0.8939 0.6068; neighbours 2 O at 1.44 Å, 1 Na at 2.58 Å
O ×1 at 0.6693 0.3364 0.7364; neighbours 1 O at 1.36 Å, 2 Na at 2.29–2.33 Å
O ×1 at 0.6405 0.7608 0.7517; neighbours 2 O at 1.44 Å
O ×1 at 0.3442 0.8179 0.3632; neighbours 1 Br at 1.73 Å, 2 Na at 2.33 Å
O ×1 at 0.7117 0.6894 0.5925; neighbours 2 O at 1.44 Å, 1 Na at 2.78 Å
O ×1 at 0.5505 0.4326 0.8586; neighbours 2 O at 1.34–1.36 Å, 3 Na at 2.63–2.84 Å
O ×1 at 0.7638 0.6249 0.1419; neighbours 1 O at 1.21 Å
Volume 106.4 Å³ per formula unit, formation energy -45 kcal/mol

---

### NaBrO3
Space group P2_13 (No. 198), 20 atoms in the conventional cell
Cell: a = 6.920 Å
Na ×4 at 0.1379 0.6379 0.8621; neighbours 6 O at 2.41–2.44 Å
Br ×4 at 0.4651 0.9651 0.5349; neighbours 3 O at 1.65 Å
O ×12 at 0.6830 0.8799 0.4874; neighbours 1 Br at 1.65 Å, 2 Na at 2.41–2.44 Å
Volume 82.9 Å³ per formula unit, formation energy -72 kcal/mol